Relaxed crystal structures (computed, machine-learned potential, ±0.03 eV per atom)

### Li2SnP2O7
Space group P-1 (No. 2), 24 atoms in the conventional cell
Cell: a = 5.109 Å, b = 7.466 Å, c = 8.489 Å, α = 66.00 °, β = 88.21 °, γ = 88.62 °
Li ×2 at 0.3196 0.8416 0.5962
Li ×2 at 0.3073 0.8645 0.0010
Sn ×2 at 0.2377 0.2698 0.6877
P ×2 at 0.1845 0.1187 0.1992
P ×2 at 0.2133 0.4408 0.2883
O ×2 at 0.0251 0.3386 0.4423
O ×2 at 0.1028 0.9469 0.7784
O ×2 at 0.1358 0.6586 0.1992
O ×2 at 0.1611 0.3514 0.1507
O ×2 at 0.3143 0.1023 0.0433
O ×2 at 0.3389 0.0260 0.3607
O ×2 at 0.5049 0.5932 0.6628
Volume 147.8 Å³ per formula unit, formation energy -28.92 eV per formula unit

---

### LiSnP2O7
Space group P1 (No. 1), 22 atoms in the conventional cell
Cell: a = 6.422 Å, b = 6.533 Å, c = 6.797 Å, α = 67.98 °, β = 81.96 °, γ = 83.21 °
Li ×1 at 0.8009 0.3789 0.0738
Li ×1 at 0.0561 0.6910 0.8276
Sn ×1 at 0.7163 0.1413 0.7076
Sn ×1 at 0.3390 0.9015 0.2506
P ×1 at 0.8480 0.7571 0.2510
P ×1 at 0.6069 0.6659 0.6631
P ×1 at 0.3964 0.3506 0.3357
P ×1 at 0.1724 0.1895 0.7873
O ×1 at 0.0548 0.0304 0.7363
O ×1 at 0.9216 0.6211 0.1188
O ×1 at 0.7505 0.5942 0.4796
O ×1 at 0.7435 0.8214 0.6952
O ×1 at 0.6620 0.9261 0.1659
O ×1 at 0.5694 0.4674 0.8574
O ×1 at 0.6244 0.2672 0.3416
O ×1 at 0.4007 0.7784 0.5615
O ×1 at 0.3619 0.5988 0.2156
O ×1 at 0.3400 0.0501 0.9334
O ×1 at 0.2679 0.2095 0.2699
O ×1 at 0.3098 0.3278 0.5757
O ×1 at 0.0379 0.3550 0.8606
O ×1 at 0.0196 0.8768 0.2918
Volume 130.6 Å³ per formula unit, formation energy -25.86 eV per formula unit